Relaxed crystal structure (computed, from a machine-learned potential, ±0.03 eV/atom)

Sm5Mo36Se48
Space group P-1 (No. 2), 178 atoms in the conventional cell
Cell: a = 6.702 Å, b = 9.576 Å, c = 56.225 Å, α = 90.09 °, β = 90.09 °, γ = 91.71 °
Sm: neighbours 8 Se at 2.83–3.09 Å
Mo: neighbours 5 Se at 2.50–2.72 Å, 4 Mo at 2.63–2.76 Å
Se: neighbours 3 to 4 Mo at 2.50–2.72 Å, 0 to 1 Sm at 2.83–3.09 Å
Volume 1803.4 Å³ per formula unit, formation energy -0.801 eV/atom

* * *

Relaxed crystal structures (±0.05 eV/atom)

### CaSn4O9
Space group P4/n (No. 85), 28 atoms in the conventional cell, origin choice 2
Cell: a = 8.127 Å, c = 5.044 Å
Ca ×2 at 0.7500 0.7500 0.7249
Sn ×8 at 0.4405 0.6461 0.2680
O ×2 at 0.2500 0.7500 0.5000
O ×8 at 0.2322 0.9869 0.0743
O ×8 at 0.9611 0.6402 0.4293
Volume 166.6 Å³ per formula unit, formation energy −2.036 eV/atom

---

### CsRb2SbCl6
Space group Fm-3m (No. 225), 40 atoms in the conventional cell
Cell: a = 11.565 Å
Cs ×4 at 0.0000 0.0000 0.0000
Rb ×8 at 0.2500 0.2500 0.2500
Sb ×4 at 0.0000 0.0000 0.5000
Cl ×24 at 0.7264 0.5000 0.5000
Volume 386.7 Å³ per formula unit, formation energy −1.665 eV/atom

---

### TbMn4Al8
Space group I4/mmm (No. 139), 26 atoms in the conventional cell
Cell: a = 8.817 Å, c = 5.186 Å
Tb ×2 at 0.5000 0.5000 0.5000
Mn ×8 at 0.7500 0.7500 0.2500
Al ×8 at 0.5000 0.8392 0.5000
Al ×8 at 0.5000 0.2752 0.0000
Volume 201.6 Å³ per formula unit, formation energy −0.343 eV/atom

---

### CaSb2O4
Space group P2_1/c (No. 14), 28 atoms in the conventional cell
Cell: a = 3.404 Å, b = 12.134 Å, c = 10.955 Å, β = 90.42 °
Ca ×4 at 0.3439 0.1816 0.1806
Sb ×4 at 0.8413 0.4079 0.4022
Sb ×4 at 0.1394 0.1386 0.4761
O ×4 at 0.8270 0.3420 0.8286
O ×4 at 0.7096 0.8079 0.0472
O ×4 at 0.7872 0.4483 0.5781
O ×4 at 0.1787 0.6962 0.8927
Volume 113.1 Å³ per formula unit, formation energy −1.906 eV/atom

---

### CoN6I7
Space group P1 (No. 1), 14 atoms in the conventional cell
Cell: a = 6.655 Å, b = 6.743 Å, c = 10.203 Å, α = 83.52 °, β = 89.16 °, γ = 76.93 °
Co ×1 at 0.9043 0.2674 0.5121
I ×1 at 0.7330 0.3053 0.0865
I ×1 at 0.9778 0.7004 0.2908
I ×1 at 0.2906 0.0720 0.7615
I ×1 at 0.1657 0.0576 0.1800
I ×1 at 0.8487 0.6258 0.7317
I ×1 at 0.7772 0.9159 0.9035
I ×1 at 0.3521 0.5242 0.9806
N ×1 at 0.8973 0.4656 0.4035
N ×1 at 0.0612 0.1613 0.6358
N ×1 at 0.3417 0.6904 0.5417
N ×1 at 0.3925 0.5228 0.5485
N ×1 at 0.5671 0.0581 0.4503
N ×1 at 0.6907 0.1332 0.4734
Volume 443.2 Å³ per formula unit, formation energy 0.451 eV/atom

---

### KTc2Fe
Space group F-43m (No. 216), 16 atoms in the conventional cell
Cell: a = 6.415 Å
K ×4 at 0.7500 0.7500 0.7500
Fe ×4 at 0.0000 0.5000 0.5000
Tc ×4 at 0.5000 0.5000 0.5000
Tc ×4 at 0.2500 0.2500 0.2500
Volume 66.0 Å³ per formula unit, formation energy 1.433 eV/atom